## Crystal structures of Mg6CeCd (calculated, from a machine-learned potential, ±7 meV/atom)

A) Pm, 196.6 Å³ per formula unit, energy above the lowest 0 meV/atom
   Ce: 2 Cd at 3.16–3.36 Å, 12 Mg at 3.27–4.19 Å, 2 Ce at 4.97 Å
   Mg: 8 Mg at 3.04–3.35 Å, 2 Cd at 3.22–3.38 Å, 2 Ce at 3.62–4.19 Å
   Mg: 1 Cd at 2.98 Å, 6 Mg at 3.12–3.35 Å, 2 Ce at 3.27–3.32 Å
   Mg: 7 Mg at 3.15–3.31 Å, 2 Cd at 3.27 Å, 2 Ce at 3.39 Å
   Mg: 2 Cd at 2.88 Å, 7 Mg at 3.16–3.33 Å, 2 Ce at 3.31 Å
   Mg: 9 Mg at 3.04–3.30 Å, 2 Ce at 3.31 Å
   Mg: 7 Mg at 3.19–3.33 Å, 2 Cd at 3.34 Å, 2 Ce at 3.48 Å
   Cd: 9 Mg at 2.88–3.38 Å, 2 Ce at 3.16–3.36 Å

B) Pm, 195.8 Å³ per formula unit, energy above the lowest 1 meV/atom
   Ce: 12 Mg at 3.17–4.08 Å, 2 Cd at 3.28 Å, 2 Ce at 4.96 Å
   Mg: 7 Mg at 3.06–3.40 Å, 2 Ce at 3.23–3.32 Å, 2 Cd at 3.27 Å
   Mg: 2 Cd at 2.99 Å, 8 Mg at 3.10–3.35 Å, 2 Ce at 3.57–4.08 Å
   Mg: 9 Mg at 2.98–3.29 Å, 2 Ce at 3.17–3.35 Å
   Mg: 6 Mg at 2.98–3.31 Å, 2 Cd at 3.23–3.32 Å, 2 Ce at 3.32 Å
   Mg: 8 Mg at 3.10–3.31 Å, 1 Cd at 3.13 Å, 2 Ce at 3.38 Å
   Mg: 2 Cd at 3.19–3.32 Å, 8 Mg at 3.23–3.40 Å, 2 Ce at 3.52 Å
   Cd: 9 Mg at 2.99–3.32 Å, 2 Ce at 3.28 Å

* * *

## Crystal structures of Mg6CeCo

A) Amm2, 182.1 Å³ per formula unit, relative energy 94 meV/atom; a = 4.939 Å, b = 5.814 Å, c = 12.682 Å
   Ce (0.500, 0.500, 0.192): 2 Co at 3.01 Å, 14 Mg at 3.21–3.99 Å, 2 Ce at 4.94 Å
   Mg (0.500, 0.252, 0.441): 1 Co at 2.82 Å, 8 Mg at 2.89–3.48 Å, 2 Ce at 3.46–3.51 Å
   Mg (0.000, 0.756, 0.077): 6 Mg at 2.84–3.16 Å, 2 Co at 2.93 Å, 2 Ce at 3.23 Å
   Mg (0.000, 0.000, 0.286): 8 Mg at 3.00–3.48 Å, 2 Co at 3.15 Å, 4 Ce at 3.99 Å
   Mg (0.000, 0.500, 0.354): 8 Mg at 3.03–3.16 Å, 2 Ce at 3.21 Å
   Co (0.500, 0.000, 0.132): 8 Mg at 2.82–3.15 Å, 2 Ce at 3.01 Å
B) Pm, 179.9 Å³ per formula unit, relative energy 0 meV/atom; a = 7.108 Å, b = 3.324 Å, c = 7.922 Å, β = 106.0 °
   Ce (0.757, 0.500, 0.956): 2 Co at 2.56 Å, 10 Mg at 3.30–3.84 Å, 2 Ce at 3.32 Å
   Mg (0.872, 0.000, 0.602): 9 Mg at 2.99–3.32 Å, 1 Co at 3.03 Å, 2 Ce at 3.54 Å
   Mg (0.449, 0.000, 0.595): 9 Mg at 2.99–3.32 Å, 2 Ce at 3.51 Å
   Mg (0.190, 0.000, 0.124): 1 Co at 2.81 Å, 8 Mg at 2.96–3.32 Å, 2 Ce at 3.42 Å
   Mg (0.573, 0.500, 0.296): 2 Co at 2.70 Å, 8 Mg at 3.17–3.32 Å, 1 Ce at 3.30 Å
   Mg (0.092, 0.500, 0.396): 2 Co at 2.61 Å, 9 Mg at 2.96–3.32 Å, 1 Ce at 3.64 Å
   Mg (0.234, 0.500, 0.818): 9 Mg at 3.03–3.32 Å, 2 Ce at 3.58–3.84 Å
   Co (0.833, 0.000, 0.212): 2 Ce at 2.56 Å, 6 Mg at 2.61–3.03 Å, 2 Co at 3.32 Å

* * *

## Crystal structures of Mg6CeHf (±1.2 kcal/mol)

A) Cmmm, 190.8 Å³ per formula unit, energy above the lowest 0.3 kcal/mol; a = 8.422 Å, b = 9.512 Å, c = 4.765 Å
   Ce (0.500, 0.000, 0.000): 12 Mg at 3.18–3.43 Å, 2 Hf at 4.21 Å, 2 Ce at 4.76 Å
   Hf (0.000, 0.000, 0.000): 12 Mg at 3.10–3.31 Å, 2 Ce at 4.21 Å
   Mg (0.250, 0.250, 0.000): 2 Hf at 3.18 Å, 2 Ce at 3.18 Å, 8 Mg at 3.18–3.37 Å
   Mg (0.000, 0.241, 0.500): 8 Mg at 3.03–3.32 Å, 2 Hf at 3.31 Å, 2 Ce at 3.43 Å
   Mg (0.236, 0.000, 0.500): 8 Mg at 3.03–3.37 Å, 2 Hf at 3.10 Å, 2 Ce at 3.26 Å
B) P-6m2, 187.8 Å³ per formula unit, energy above the lowest 0.0 kcal/mol; a = 6.518 Å, c = 5.104 Å
   Ce (0.000, 0.000, 0.500): 12 Mg at 3.21–3.26 Å, 6 Hf at 4.55 Å
   Hf (0.667, 0.333, 0.000): 12 Mg at 3.14–3.26 Å, 6 Ce at 4.55 Å
   Mg (0.504, 0.009, 0.500): 2 Hf at 3.14 Å, 8 Mg at 3.17–3.34 Å, 2 Ce at 3.26 Å
   Mg (0.172, 0.344, 0.000): 8 Mg at 3.15–3.37 Å, 2 Ce at 3.21 Å, 2 Hf at 3.26 Å

* * *

## Crystal structures of Mg6CeSb

1) Pm, 198.4 Å³ per formula unit, energy above the lowest 0.0 kcal/mol; a = 6.232 Å, b = 4.992 Å, c = 6.645 Å, β = 106.3 °
   Ce (0.128, 0.000, 0.390): 2 Sb at 3.10–3.18 Å, 12 Mg at 3.31–4.13 Å, 2 Ce at 4.99 Å
   Mg (0.650, 0.000, 0.815): 8 Mg at 3.02–3.30 Å, 2 Sb at 3.19–3.47 Å, 2 Ce at 3.66–4.13 Å
   Mg (0.167, 0.000, 0.898): 8 Mg at 3.11–3.45 Å, 2 Ce at 3.31–3.35 Å, 1 Sb at 3.39 Å
   Mg (0.856, 0.500, 0.068): 6 Mg at 3.04–3.40 Å, 2 Ce at 3.41 Å
   Mg (0.364, 0.500, 0.193): 2 Sb at 2.95 Å, 7 Mg at 3.04–3.44 Å, 2 Ce at 3.34 Å
   Mg (0.369, 0.500, 0.710): 9 Mg at 3.02–3.43 Å, 2 Ce at 3.35 Å
   Mg (0.850, 0.500, 0.598): 8 Mg at 3.11–3.45 Å, 2 Sb at 3.18 Å, 2 Ce at 3.53 Å
   Sb (0.616, 0.000, 0.328): 7 Mg at 2.95–3.47 Å, 2 Ce at 3.10–3.18 Å

2) Amm2, 198.0 Å³ per formula unit, energy above the lowest 3.6 kcal/mol; a = 4.921 Å, b = 6.486 Å, c = 12.410 Å
   Ce (0.500, 0.000, 0.691): 2 Sb at 3.27 Å, 14 Mg at 3.28–4.28 Å, 2 Ce at 4.92 Å
   Mg (0.500, 0.728, 0.929): 6 Mg at 2.96–3.30 Å, 2 Sb at 3.13 Å, 2 Ce at 3.44–3.57 Å
   Mg (0.500, 0.500, 0.649): 8 Mg at 3.08–3.25 Å, 2 Ce at 3.28 Å
   Mg (0.000, 0.247, 0.568): 7 Mg at 3.00–3.30 Å, 1 Sb at 3.01 Å, 2 Ce at 3.31 Å
   Mg (0.000, 0.500, 0.798): 8 Mg at 3.08–3.30 Å, 2 Sb at 3.35 Å, 4 Ce at 4.28 Å
   Sb (0.000, 0.000, 0.864): 8 Mg at 3.01–3.35 Å, 2 Ce at 3.27 Å

* * *

## Crystal structures of Mg6CeSi

1) Pm, 186.1 Å³ per formula unit, energy above the lowest 2.5 kcal/mol
   Ce: 2 Si at 3.15 Å, 14 Mg at 3.22–4.09 Å, 2 Ce at 4.63 Å
   Mg: 7 Mg at 2.89–3.23 Å, 2 Si at 2.91 Å, 2 Ce at 3.29–3.89 Å
   Mg: 7 Mg at 2.89–3.23 Å, 2 Si at 2.92 Å, 2 Ce at 3.29–3.86 Å
   Mg: 8 Mg at 3.00–3.22 Å, 2 Ce at 3.22 Å
   Mg: 7 Mg at 2.89–3.43 Å, 1 Si at 2.93 Å, 2 Ce at 3.33 Å
   Mg: 7 Mg at 2.89–3.43 Å, 1 Si at 2.93 Å, 2 Ce at 3.33 Å
   Mg: 8 Mg at 3.04–3.43 Å, 4 Ce at 4.05–4.09 Å
   Si: 6 Mg at 2.91–2.93 Å, 2 Ce at 3.15 Å

2) Amm2, 187.6 Å³ per formula unit, energy above the lowest 0.0 kcal/mol
   Ce: 2 Si at 3.07 Å, 14 Mg at 3.23–4.00 Å, 2 Ce at 4.84 Å
   Mg: 8 Mg at 2.90–3.45 Å, 1 Si at 2.94 Å, 2 Ce at 3.52–3.69 Å
   Mg: 2 Si at 2.93 Å, 6 Mg at 2.95–3.19 Å, 2 Ce at 3.26 Å
   Mg: 8 Mg at 3.03–3.19 Å, 2 Ce at 3.23 Å
   Mg: 8 Mg at 3.09–3.45 Å, 4 Ce at 4.00 Å
   Si: 6 Mg at 2.93 Å, 2 Ce at 3.07 Å

* * *

## Crystal structures of Mg6CeTi

a) P-6m2, 185.8 Å³ per formula unit, energy above the lowest 0.0 kcal/mol; a = 6.501 Å, c = 5.076 Å
   Ce (0.000, 0.000, 0.000): 12 Mg at 3.19–3.25 Å, 6 Ti at 4.53 Å, 2 Ce at 5.08 Å
   Mg (0.828, 0.657, 0.500): 8 Mg at 3.15–3.35 Å, 2 Ce at 3.19 Å, 2 Ti at 3.25 Å
   Mg (0.495, 0.989, 0.000): 2 Ti at 3.12 Å, 8 Mg at 3.14–3.36 Å, 2 Ce at 3.25 Å
   Ti (0.333, 0.667, 0.500): 12 Mg at 3.12–3.25 Å, 6 Ce at 4.53 Å

b) P2/m, 185.4 Å³ per formula unit, energy above the lowest 1.3 kcal/mol; a = 6.084 Å, b = 4.891 Å, c = 6.462 Å, β = 105.3 °
   Ce (0.500, 0.500, 0.000): 2 Ti at 3.04 Å, 12 Mg at 3.24–3.81 Å, 2 Ce at 4.89 Å
   Mg (0.765, 0.500, 0.527): 8 Mg at 2.97–3.42 Å, 1 Ti at 3.01 Å, 2 Ce at 3.36–3.81 Å
   Mg (0.658, 0.000, 0.744): 6 Mg at 2.96–3.23 Å, 2 Ce at 3.24 Å, 2 Ti at 3.35 Å
   Mg (0.147, 0.000, 0.750): 8 Mg at 2.96–3.42 Å, 2 Ti at 3.19 Å, 2 Ce at 3.37 Å
   Ti (0.000, 0.500, 0.000): 10 Mg at 3.01–3.35 Å, 2 Ce at 3.04 Å